Relaxed crystal structure (computed, ±0.03 eV per atom)

MnO4F2
Space group P1 (No. 1), 28 atoms in the conventional cell
Cell: a = 3.613 Å, b = 6.801 Å, c = 18.949 Å, α = 92.62 °, β = 90.90 °, γ = 90.58 °
Mn ×1 at 0.4890 0.7417 0.8010
Mn ×1 at 0.5394 0.1231 0.1991
Mn ×1 at 0.5464 0.6371 0.3072
Mn ×1 at 0.4822 0.2291 0.6914
O ×1 at 0.8329 0.1800 0.8873
O ×1 at 0.0294 0.5705 0.1565
O ×1 at 0.0600 0.0967 0.3445
O ×1 at 0.9845 0.6879 0.6542
O ×1 at 0.3978 0.5081 0.9712
O ×1 at 0.5554 0.9654 0.0334
O ×1 at 0.6033 0.4736 0.4858
O ×1 at 0.4406 0.0251 0.5090
O ×1 at 0.5802 0.9148 0.4657
O ×1 at 0.4313 0.4709 0.5398
O ×1 at 0.3547 0.9579 0.9819
O ×1 at 0.5219 0.4167 0.0191
O ×1 at 0.9370 0.8028 0.6084
O ×1 at 0.0485 0.2322 0.3877
O ×1 at 0.0420 0.6989 0.1147
O ×1 at 0.0080 0.2614 0.8433
F ×1 at 0.4873 0.9804 0.7434
F ×1 at 0.5451 0.3673 0.2616
F ×1 at 0.5426 0.8634 0.2439
F ×1 at 0.4826 0.4794 0.7500
F ×1 at 0.9929 0.7507 0.8452
F ×1 at 0.0360 0.1319 0.1556
F ×1 at 0.0504 0.6557 0.3513
F ×1 at 0.9785 0.2291 0.6473
Volume 116.3 Å³ per formula unit, formation energy -8.47 eV per formula unit

* * *

Relaxed crystal structures

### Mn6O5F7
Space group P1 (No. 1), 18 atoms in the conventional cell
Cell: a = 4.682 Å, b = 5.634 Å, c = 7.764 Å, α = 84.56 °, β = 87.17 °, γ = 84.24 °
Mn ×1 at 0.5334 0.5269 0.0126
Mn ×1 at 0.5138 0.8286 0.6461
Mn ×1 at 0.4778 0.1693 0.3500
Mn ×1 at 0.9890 0.3327 0.6674
Mn ×1 at 0.9988 0.6642 0.3263
Mn ×1 at 0.9933 0.9877 0.0053
O ×1 at 0.8390 0.7263 0.1028
O ×1 at 0.7078 0.5447 0.7539
O ×1 at 0.7033 0.8782 0.4311
O ×1 at 0.2878 0.1209 0.5686
O ×1 at 0.2933 0.4536 0.2445
F ×1 at 0.7977 0.3680 0.4464
F ×1 at 0.7769 0.0439 0.7880
F ×1 at 0.7126 0.2021 0.1313
F ×1 at 0.2906 0.7999 0.8660
F ×1 at 0.1860 0.6238 0.5501
F ×1 at 0.2344 0.9585 0.2081
F ×1 at 0.1645 0.2707 0.9017
Volume 202.7 Å³ per formula unit, formation energy −43.49 eV per formula unit

---

### Mn6O5F7
Space group P1 (No. 1), 36 atoms in the conventional cell
Cell: a = 4.912 Å, b = 5.531 Å, c = 14.870 Å, α = 86.96 °, β = 83.02 °, γ = 87.12 °
Mn ×1 at 0.0038 0.0937 0.0114
Mn ×1 at 0.4965 0.9193 0.1658
Mn ×1 at 0.0380 0.1066 0.3347
Mn ×1 at 0.4889 0.9357 0.5020
Mn ×1 at 0.0128 0.1427 0.6720
Mn ×1 at 0.5131 0.9068 0.8339
Mn ×1 at 0.9863 0.4196 0.1605
Mn ×1 at 0.4947 0.4449 0.0012
Mn ×1 at 0.4809 0.4543 0.6623
Mn ×1 at 0.9859 0.4531 0.4979
Mn ×1 at 0.4613 0.4602 0.3240
Mn ×1 at 0.9759 0.4344 0.8270
O ×1 at 0.2616 0.2049 0.0831
O ×1 at 0.2501 0.2296 0.4202
O ×1 at 0.2471 0.2100 0.7530
O ×1 at 0.7752 0.3299 0.0682
O ×1 at 0.2169 0.3274 0.2541
O ×1 at 0.1923 0.3702 0.5958
O ×1 at 0.7757 0.3658 0.7308
O ×1 at 0.7027 0.5971 0.8992
O ×1 at 0.6918 0.6109 0.5661
O ×1 at 0.6998 0.5878 0.2291
F ×1 at 0.7646 0.1026 0.2479
F ×1 at 0.7579 0.1338 0.5802
F ×1 at 0.7704 0.1242 0.9071
F ×1 at 0.2108 0.3872 0.9231
F ×1 at 0.7642 0.4067 0.3995
F ×1 at 0.2723 0.6651 0.0998
F ×1 at 0.2899 0.6834 0.4381
F ×1 at 0.2952 0.6658 0.7687
F ×1 at 0.8223 0.9013 0.4124
F ×1 at 0.7705 0.8331 0.0606
F ×1 at 0.8258 0.8904 0.7357
F ×1 at 0.2275 0.8958 0.6149
F ×1 at 0.2410 0.8835 0.9440
F ×1 at 0.2363 0.8223 0.2759
Volume 200.0 Å³ per formula unit, formation energy −42.83 eV per formula unit

---

### Mn3O4F2
Space group C2/m (No. 12), 36 atoms in the conventional cell
Cell: a = 8.850 Å, b = 6.164 Å, c = 7.349 Å, β = 114.41 °
Mn ×4 at 0.8377 0.5000 0.3281
Mn ×2 at 0.0000 0.0000 0.5000
Mn ×4 at 0.8124 0.5000 0.8537
Mn ×2 at 0.0000 0.0000 0.0000
O ×4 at 0.0000 0.3014 0.5000
O ×8 at 0.8246 0.8060 0.8496
O ×4 at 0.4172 0.5000 0.2139
F ×4 at 0.0317 0.5000 0.8514
F ×4 at 0.7176 0.5000 0.5314
Volume 91.3 Å³ per formula unit, formation energy −19.27 eV per formula unit

---

### Mn3O5F
Space group C2/m (No. 12), 36 atoms in the conventional cell
Cell: a = 8.659 Å, b = 6.186 Å, c = 7.072 Å, β = 113.40 °
Mn ×4 at 0.6703 0.0000 0.1599
Mn ×4 at 0.3493 0.0000 0.3270
Mn ×2 at 0.0000 0.0000 0.5000
Mn ×2 at 0.5000 0.5000 0.0000
O ×8 at 0.3365 0.3043 0.3247
O ×4 at 0.5695 0.0000 0.3744
O ×4 at 0.2372 0.0000 0.0398
O ×4 at 0.5000 0.1938 0.0000
F ×4 at 0.8757 0.0000 0.6889
Volume 86.9 Å³ per formula unit, formation energy −17.76 eV per formula unit

---

### Mn6O5F7
Space group P1 (No. 1), 18 atoms in the conventional cell
Cell: a = 4.589 Å, b = 5.554 Å, c = 7.796 Å, α = 87.09 °, β = 88.04 °, γ = 88.28 °
Mn ×1 at 0.4904 0.4846 0.0063
Mn ×1 at 0.4889 0.1672 0.3346
Mn ×1 at 0.5363 0.8379 0.6517
Mn ×1 at 0.0016 0.6680 0.3272
Mn ×1 at 0.9444 0.3383 0.6737
Mn ×1 at 0.0251 0.0118 0.0094
O ×1 at 0.7975 0.6419 0.5400
O ×1 at 0.7990 0.2765 0.9205
O ×1 at 0.6763 0.1155 0.5430
O ×1 at 0.2982 0.2204 0.1213
O ×1 at 0.2044 0.7154 0.1077
F ×1 at 0.7664 0.9595 0.2266
F ×1 at 0.7193 0.7776 0.9077
F ×1 at 0.7205 0.4647 0.2390
F ×1 at 0.2643 0.8716 0.4284
F ×1 at 0.3316 0.5518 0.7555
F ×1 at 0.2114 0.3717 0.4421
F ×1 at 0.2244 0.0254 0.7653
Volume 198.3 Å³ per formula unit, formation energy −43.28 eV per formula unit

---

### Mn2OF3
Space group Cm (No. 8), 48 atoms in the conventional cell
Cell: a = 9.145 Å, b = 6.747 Å, c = 9.277 Å, β = 94.03 °
Mn ×2 at 0.3516 0.0000 0.8814
Mn ×2 at 0.1124 0.0000 0.6066
Mn ×2 at 0.7382 0.0000 0.7671
Mn ×2 at 0.5006 0.0000 0.4994
Mn ×2 at 0.2601 0.0000 0.2357
Mn ×2 at 0.8893 0.0000 0.3925
Mn ×2 at 0.6451 0.0000 0.1199
Mn ×2 at 0.9987 0.0000 0.9933
O ×4 at 0.5015 0.3169 0.4994
O ×2 at 0.8004 0.0000 0.9800
O ×2 at 0.2138 0.0000 0.0114
F ×4 at 0.2329 0.1845 0.7374
F ×2 at 0.2780 0.0000 0.4644
F ×2 at 0.5011 0.0000 0.7392
F ×2 at 0.0276 0.0000 0.2079
F ×2 at 0.9763 0.0000 0.7811
F ×2 at 0.4875 0.0000 0.2702
F ×2 at 0.7228 0.0000 0.5428
F ×4 at 0.4940 0.1886 0.9939
F ×4 at 0.7699 0.1890 0.2727
Volume 71.4 Å³ per formula unit, formation energy −15.74 eV per formula unit